# Crystal structure (computed, machine-learned potential, ±3 kJ/mol per atom)

La3MnS5
Space group P6_3/mcm (No. 193), 18 atoms in the conventional cell
Cell: a = 8.125 Å, c = 7.002 Å
La ×6 at 0.5912 0.0000 0.2500
Mn ×2 at 0.0000 0.0000 0.5000
S ×6 at 0.2385 0.0000 0.2500
S ×4 at 0.3333 0.6667 0.5000
Volume 200.1 Å³ per formula unit, formation energy −1833 kJ/mol